Crystal structures (computed, machine-learned potential, ±0.05 eV/atom)

Ce3Si6N11
Space group P4bm (No. 100), 40 atoms in the conventional cell
Cell: a = 10.093 Å, c = 4.827 Å
Ce ×4 at 0.1811 0.3189 0.6363; neighbours 8 N at 2.48–2.85 Å, 1 Si at 2.89 Å
Ce ×2 at 0.0000 0.0000 0.6554; neighbours 8 N at 2.60 Å
Si ×8 at 0.2095 0.0782 0.1147; neighbours 4 N at 1.72–1.76 Å
Si ×4 at 0.1170 0.6170 0.6048; neighbours 4 N at 1.68–1.75 Å, 1 Ce at 2.89 Å
N ×8 at 0.2305 0.0746 0.4694; neighbours 2 Si at 1.73 Å, 3 Ce at 2.60–2.85 Å
N ×4 at 0.1527 0.6527 0.9522; neighbours 3 Si at 1.75 Å, 1 Ce at 2.82 Å
N ×8 at 0.1792 0.9196 0.0038; neighbours 2 Si at 1.72–1.74 Å, 2 Ce at 2.48–2.60 Å
N ×2 at 0.0000 0.5000 0.5742; neighbours 2 Si at 1.68 Å, 2 Ce at 2.60 Å
Volume 245.9 Å³ per formula unit, formation energy -1.463 eV/atom
Same arrangement of atoms: Y3Si6N11, Sm3Si6N11, Nd3Si6N11, La3Si6N11

---

BaGaGe
Space group P6_3/mmc (No. 194), 12 atoms in the conventional cell
Cell: a = 4.314 Å, c = 20.245 Å
Ba ×2 at 0.0000 0.0000 0.0000; neighbours 6 Ge at 3.41 Å, 6 Ga at 3.73 Å, 8 Ba at 4.31–5.06 Å
Ba ×2 at 0.0000 0.0000 0.7500; neighbours 6 Ga at 3.38 Å, 6 Ge at 3.70 Å, 8 Ba at 4.31–5.06 Å
Ga ×4 at 0.6667 0.3333 0.8625; neighbours 3 Ge at 2.53 Å, 6 Ba at 3.38–3.73 Å
Ge ×4 at 0.6667 0.3333 0.3848; neighbours 3 Ga at 2.53 Å, 6 Ba at 3.41–3.70 Å
Volume 81.6 Å³ per formula unit, formation energy -0.624 eV/atom

---

Ba7Pb17O24
Space group P1 (No. 1), 48 atoms in the conventional cell
Cell: a = 7.672 Å, b = 7.771 Å, c = 18.634 Å, α = 90.27 °, β = 90.31 °, γ = 118.42 °
Ba ×1 at 0.3307 0.6237 0.0012; neighbours 8 O at 2.70–3.36 Å
Ba ×1 at 0.3342 0.6732 0.6636; neighbours 8 O at 2.72–3.42 Å
Ba ×1 at 0.3265 0.6634 0.3314; neighbours 8 O at 2.74–3.26 Å
Ba ×1 at 0.6668 0.3340 0.4987; neighbours 8 O at 2.76–3.21 Å
Ba ×1 at 0.6488 0.3230 0.1749; neighbours 7 O at 2.63–3.21 Å
Ba ×1 at 0.6700 0.3416 0.8251; neighbours 7 O at 2.66–2.95 Å
Ba ×1 at 0.3637 0.1220 0.0021; neighbours 6 O at 2.51–2.91 Å
Pb ×1 at 0.6531 0.8317 0.4994; neighbours 3 O at 2.17 Å
Pb ×1 at 0.6571 0.8496 0.8373; neighbours 3 O at 2.17–2.22 Å
Pb ×1 at 0.6413 0.8140 0.1655; neighbours 3 O at 2.18–2.20 Å
Pb ×1 at 0.1567 0.8244 0.4983; neighbours 3 O at 2.18 Å
Pb ×1 at 0.1747 0.8441 0.1721; neighbours 3 O at 2.18–2.20 Å
Pb ×1 at 0.1536 0.8167 0.8354; neighbours 3 O at 2.16–2.18 Å
Pb ×1 at 0.1742 0.3513 0.5001; neighbours 3 O at 2.17–2.19 Å
Pb ×1 at 0.1646 0.3377 0.1697; neighbours 3 O at 2.12–2.21 Å
Pb ×1 at 0.1869 0.3513 0.8325; neighbours 3 O at 2.13–2.23 Å
Pb ×1 at 0.8276 0.6568 0.6649; neighbours 3 O at 2.17–2.19 Å
Pb ×1 at 0.8189 0.6491 0.3324; neighbours 3 O at 2.18–2.19 Å
Pb ×1 at 0.8247 0.6418 0.9995; neighbours 3 O at 2.15–2.18 Å
Pb ×1 at 0.8223 0.1587 0.6667; neighbours 3 O at 2.17–2.19 Å
Pb ×1 at 0.8345 0.1429 0.0040; neighbours 3 O at 2.16–2.19 Å
Pb ×1 at 0.8145 0.1496 0.3335; neighbours 3 O at 2.18 Å
Pb ×1 at 0.3373 0.1740 0.3375; neighbours 3 O at 2.17–2.20 Å
Pb ×1 at 0.3464 0.1832 0.6653; neighbours 3 O at 2.17–2.20 Å
O ×1 at 0.6114 0.0120 0.5801; neighbours 2 Pb at 2.17 Å, 2 Ba at 2.79–2.94 Å
O ×1 at 0.6006 0.9948 0.2480; neighbours 2 Pb at 2.18–2.20 Å, 2 Ba at 2.76–2.90 Å
O ×1 at 0.6173 0.0433 0.9157; neighbours 2 Pb at 2.19–2.22 Å, 3 Ba at 2.75–3.36 Å
O ×1 at 0.5974 0.9901 0.7467; neighbours 2 Pb at 2.18–2.19 Å, 2 Ba at 2.78–2.90 Å
O ×1 at 0.5937 0.9872 0.4142; neighbours 2 Pb at 2.17 Å, 2 Ba at 2.82–2.93 Å
O ×1 at 0.5889 0.9610 0.0750; neighbours 2 Pb at 2.18 Å, 3 Ba at 2.77–3.21 Å
O ×1 at 0.3377 0.6748 0.8470; neighbours 3 Pb at 2.17–2.23 Å, 2 Ba at 2.90–3.42 Å
O ×1 at 0.3177 0.6604 0.1722; neighbours 3 Pb at 2.18–2.21 Å, 2 Ba at 2.97–3.20 Å
O ×1 at 0.3311 0.6708 0.5064; neighbours 3 Pb at 2.18 Å, 2 Ba at 2.93–3.26 Å
O ×1 at 0.1040 0.7671 0.0586; neighbours 2 Pb at 2.18 Å, 2 Ba at 2.70–2.74 Å
O ×1 at 0.0189 0.6236 0.7445; neighbours 2 Pb at 2.16–2.18 Å, 2 Ba at 2.73–2.95 Å
O ×1 at 0.9852 0.6054 0.5783; neighbours 2 Pb at 2.17 Å, 2 Ba at 2.76–2.93 Å
O ×1 at 0.9703 0.6038 0.2409; neighbours 2 Pb at 2.19 Å, 2 Ba at 2.68–3.04 Å
O ×1 at 0.0079 0.6129 0.4118; neighbours 2 Pb at 2.18 Å, 2 Ba at 2.74–2.97 Å
O ×1 at 0.9707 0.5858 0.9098; neighbours 2 Pb at 2.17 Å, 2 Ba at 2.68–3.13 Å
O ×1 at 0.6720 0.3368 0.6708; neighbours 3 Pb at 2.18–2.20 Å, 2 Ba at 2.87–3.21 Å
O ×1 at 0.7454 0.3545 0.0386; neighbours 2 Pb at 2.15 Å, 2 Ba at 2.63–2.69 Å
O ×1 at 0.6639 0.3283 0.3366; neighbours 3 Pb at 2.19 Å, 2 Ba at 3.01 Å
O ×1 at 0.3888 0.3992 0.4169; neighbours 2 Pb at 2.17 Å, 2 Ba at 2.82–2.85 Å
O ×1 at 0.3908 0.4108 0.7431; neighbours 2 Pb at 2.18 Å, 2 Ba at 2.72–2.88 Å
O ×1 at 0.3975 0.3895 0.5797; neighbours 2 Pb at 2.17 Å, 2 Ba at 2.76–2.92 Å
O ×1 at 0.3768 0.3744 0.0906; neighbours 1 Pb at 2.12 Å, 3 Ba at 2.52–2.78 Å
O ×1 at 0.4043 0.3706 0.9086; neighbours 1 Pb at 2.13 Å, 3 Ba at 2.51–2.86 Å
O ×1 at 0.3789 0.3854 0.2549; neighbours 2 Pb at 2.17 Å, 2 Ba at 2.77 Å
Volume 976.9 Å³ per formula unit, formation energy -1.694 eV/atom

---

Na2Cr2O7
Space group P-1 (No. 2), 44 atoms in the conventional cell
Cell: a = 7.641 Å, b = 9.266 Å, c = 9.901 Å, α = 76.05 °, β = 70.90 °, γ = 70.57 °
Na ×2 at 0.5367 0.6082 0.2196; neighbours 7 O at 2.34–2.95 Å
Na ×2 at 0.0310 0.2641 0.3537; neighbours 6 O at 2.30–2.46 Å
Na ×2 at 0.0289 0.1000 0.7386; neighbours 6 O at 2.35–2.44 Å
Na ×2 at 0.5346 0.2127 0.1790; neighbours 7 O at 2.32–2.63 Å
Cr ×2 at 0.3230 0.9096 0.4441; neighbours 4 O at 1.62–1.78 Å
Cr ×2 at 0.2986 0.3744 0.5311; neighbours 4 O at 1.61–1.79 Å
Cr ×2 at 0.1679 0.5907 0.0837; neighbours 4 O at 1.61–1.77 Å
Cr ×2 at 0.7939 0.8461 0.0082; neighbours 4 O at 1.62–1.79 Å
O ×2 at 0.2930 0.5951 0.9153; neighbours 1 Cr at 1.63 Å, 2 Na at 2.34–2.39 Å
O ×2 at 0.4626 0.2335 0.6242; neighbours 2 Cr at 1.78 Å, 1 Na at 2.38 Å
O ×2 at 0.1421 0.8647 0.4309; neighbours 1 Cr at 1.62 Å, 2 Na at 2.35–2.39 Å
O ×2 at 0.9180 0.8755 0.8416; neighbours 1 Cr at 1.62 Å, 2 Na at 2.38–2.44 Å
O ×2 at 0.0815 0.3319 0.9034; neighbours 2 Cr at 1.77–1.79 Å, 1 Na at 2.95 Å
O ×2 at 0.7954 0.5854 0.8352; neighbours 1 Cr at 1.61 Å, 2 Na at 2.36–2.62 Å
O ×2 at 0.3330 0.0759 0.3479; neighbours 1 Cr at 1.62 Å, 2 Na at 2.32–2.38 Å
O ×2 at 0.7607 0.4710 0.3969; neighbours 1 Cr at 1.62 Å, 2 Na at 2.30–2.66 Å
O ×2 at 0.7722 0.9840 0.0924; neighbours 1 Cr at 1.62 Å, 2 Na at 2.41–2.44 Å
O ×2 at 0.8860 0.6872 0.4448; neighbours 1 Cr at 1.62 Å, 2 Na at 2.44–2.46 Å
O ×2 at 0.2336 0.6945 0.1585; neighbours 1 Cr at 1.62 Å, 2 Na at 2.40–2.41 Å
O ×2 at 0.5874 0.8253 0.0200; neighbours 1 Cr at 1.62 Å, 2 Na at 2.49–2.57 Å
O ×2 at 0.5921 0.5975 0.6386; neighbours 1 Cr at 1.61 Å, 2 Na at 2.37–2.56 Å
O ×2 at 0.7040 0.0839 0.3885; neighbours 1 Cr at 1.62 Å, 2 Na at 2.39–2.63 Å
Volume 154.4 Å³ per formula unit, formation energy -1.863 eV/atom

---

Ta2ReOs
Space group Fm-3m (No. 225), 16 atoms in the conventional cell
Cell: a = 6.334 Å
Ta ×8 at 0.7500 0.7500 0.7500; neighbours 4 Os at 2.74 Å, 4 Re at 2.74 Å, 6 Ta at 3.17 Å
Re ×4 at 0.0000 0.0000 0.5000; neighbours 8 Ta at 2.74 Å, 6 Os at 3.17 Å
Os ×4 at 0.0000 0.0000 0.0000; neighbours 8 Ta at 2.74 Å, 6 Re at 3.17 Å
Volume 63.5 Å³ per formula unit, formation energy -0.393 eV/atom
Same arrangement of atoms: ScRh2In, ScRh2Ge, Sr2UMn, LiMg2Ir

---

Nd4Tm11S22
Space group C2/m (No. 12), 74 atoms in the conventional cell
Cell: a = 38.632 Å, b = 3.907 Å, c = 11.197 Å, β = 91.81 °
Nd ×4 at 0.8953 0.0000 0.9886; neighbours 8 S at 2.87–3.00 Å
Nd ×4 at 0.6323 0.0000 0.6504; neighbours 8 S at 2.87–3.26 Å
Tm ×4 at 0.7019 0.5000 0.9424; neighbours 7 S at 2.67–2.84 Å
Tm ×4 at 0.5384 0.0000 0.7285; neighbours 6 S at 2.60–2.74 Å
Tm ×4 at 0.8416 0.5000 0.6987; neighbours 6 S at 2.62–2.76 Å
Tm ×4 at 0.7354 0.0000 0.6480; neighbours 6 S at 2.62–2.73 Å
Tm ×4 at 0.9300 0.0000 0.6412; neighbours 6 S at 2.62–2.74 Å
Tm ×2 at 0.5000 0.5000 0.0000; neighbours 6 S at 2.70–2.71 Å
S ×4 at 0.9120 0.0000 0.2460; neighbours 2 Tm at 2.74 Å, 3 Nd at 2.87–2.93 Å
S ×4 at 0.8120 0.0000 0.3083; neighbours 3 Tm at 2.73–2.84 Å, 2 Nd at 2.93 Å
S ×4 at 0.7207 0.0000 0.4083; neighbours 4 Tm at 2.65–2.73 Å
S ×4 at 0.5575 0.0000 0.5074; neighbours 3 Tm at 2.60–2.62 Å, 1 Nd at 3.26 Å
S ×4 at 0.8646 0.0000 0.5466; neighbours 3 Tm at 2.71–2.76 Å, 2 Nd at 2.95 Å
S ×4 at 0.9067 0.5000 0.7900; neighbours 3 Tm at 2.69–2.74 Å, 2 Nd at 3.00 Å
S ×4 at 0.5470 0.0000 0.9691; neighbours 3 Tm at 2.70 Å, 2 Nd at 2.99 Å
S ×4 at 0.6491 0.0000 0.9073; neighbours 2 Tm at 2.84 Å, 3 Nd at 2.87–2.93 Å
S ×4 at 0.8313 0.0000 0.8489; neighbours 3 Tm at 2.62–2.70 Å, 1 Nd at 2.88 Å
S ×4 at 0.9923 0.0000 0.7583; neighbours 4 Tm at 2.67–2.71 Å
S ×4 at 0.7447 0.0000 0.8808; neighbours 4 Tm at 2.62–2.81 Å
Volume 844.5 Å³ per formula unit, formation energy -2.408 eV/atom